Crystal structure (calculated, machine-learned potential, ±3 kJ/mol per atom)

CuAs4S3Cl
Space group Pbcm (No. 57), 36 atoms in the conventional cell
Cell: a = 10.851 Å, b = 10.965 Å, c = 7.155 Å
Cu ×4 at 0.1941 0.2500 0.0000; neighbours 2 S at 2.28 Å, 2 Cl at 2.36 Å
As ×4 at 0.7500 0.2818 0.2500; neighbours 1 S at 2.24 Å, 2 As at 2.47 Å
As ×8 at 0.8600 0.0560 0.5769; neighbours 1 S at 2.25 Å, 2 As at 2.47 Å
As ×4 at 0.4333 0.0555 0.2500; neighbours 3 S at 2.24–2.27 Å
S ×8 at 0.7019 0.9303 0.9904; neighbours 2 As at 2.25 Å, 1 Cu at 2.28 Å
S ×4 at 0.5560 0.3518 0.2500; neighbours 2 As at 2.24 Å
Cl ×4 at 0.0523 0.2634 0.2500; neighbours 2 Cu at 2.36 Å
Volume 212.8 Å³ per formula unit, formation energy -250 kJ/mol